Crystal structure (calculated, ±0.03 eV per atom)

### CdNd2Se4
Space group I-42d (No. 122), 28 atoms in the conventional cell
Cell: a = 8.642 Å, c = 9.098 Å
Nd ×8 at 0.7500 0.1316 0.8750
Cd ×4 at 0.5000 0.0000 0.2500
Se ×16 at 0.3075 0.9300 0.5599
Volume 169.9 Å³ per formula unit, formation energy -11.98 eV per formula unit
Same arrangement of atoms: CdPr2Se4, CdTb2S4, MgGd2S4, CdLa2Se4